Crystal structures of Li3Co2NiO6 (calculated, ±8 kJ/mol)

A) C2/m, 95.9 Å³ per formula unit, relative energy 1.1 kJ/mol; a = 4.919 Å, b = 2.789 Å, c = 13.988 Å, β = 90.9 °
   Li (0.324, 0.000, 0.668): 6 O at 2.04–2.13 Å
   Li (0.500, 0.500, 0.000): 6 O at 2.07–2.10 Å
   Co (0.160, 0.500, 0.834): 6 O at 1.91 Å
   Ni (0.000, 0.000, 0.500): 6 O at 1.89–2.07 Å
   O (0.144, 0.500, 0.577): 3 Ni at 1.89–2.07 Å, 3 Li at 2.04–2.08 Å
   O (0.332, 0.000, 0.907): 3 Co at 1.91 Å, 3 Li at 2.07–2.10 Å
   O (0.011, 0.000, 0.238): 3 Co at 1.91 Å, 3 Li at 2.07–2.13 Å
B) P-1, 96.1 Å³ per formula unit, relative energy 0.0 kJ/mol; a = 2.821 Å, b = 5.691 Å, c = 6.324 Å, α = 76.1 °, β = 77.2 °, γ = 88.7 °
   Li (0.500, 0.500, 0.500): 6 O at 2.01–2.10 Å
   Li (0.839, 0.168, 0.832): 6 O at 2.04–2.18 Å
   Co (0.826, 0.665, 0.833): 6 O at 1.91 Å
   Ni (0.500, 0.000, 0.500): 6 O at 1.87–2.05 Å
   O (0.320, 0.895, 0.823): 2 Co at 1.92 Å, 1 Ni at 1.94 Å, 3 Li at 2.04–2.18 Å
   O (0.041, 0.241, 0.486): 2 Ni at 1.87–2.05 Å, 1 Co at 1.91 Å, 3 Li at 2.01–2.10 Å
   O (0.672, 0.566, 0.152): 3 Co at 1.91 Å, 3 Li at 2.07–2.10 Å


Crystal structures of Li3Co2O5 (±6 kJ/mol)

1) P-1, 79.2 Å³ per formula unit, energy above the lowest 22.4 kJ/mol
   Li: 6 O at 1.96–2.15 Å
   Co: 6 O at 1.77–1.96 Å
   O: 1 to 3 Co at 1.77–1.96 Å, 3 to 5 Li at 1.96–2.15 Å

2) P-1, 78.7 Å³ per formula unit, energy above the lowest 0.9 kJ/mol
   Li: 6 O at 1.98–2.14 Å
   Co: 6 O at 1.84–1.94 Å
   O: 2 to 3 Co at 1.84–1.94 Å, 3 to 4 Li at 1.98–2.14 Å

3) P-1, 78.8 Å³ per formula unit, energy above the lowest 0.0 kJ/mol
   Li: 6 O at 1.98–2.17 Å
   Co: 6 O at 1.84–1.93 Å
   O: 2 to 3 Co at 1.84–1.93 Å, 3 to 4 Li at 1.98–2.17 Å

4) R-3m, 80.6 Å³ per formula unit, energy above the lowest 93.1 kJ/mol
   Li: 6 O at 2.01–2.17 Å
   Co: 6 O at 1.90–1.91 Å
   O: 0 to 3 Co at 1.90–1.91 Å, 3 to 6 Li at 2.01–2.17 Å

5) C2, 79.1 Å³ per formula unit, energy above the lowest 19.0 kJ/mol
   Li: 6 O at 1.94–2.18 Å
   Co: 6 O at 1.78–1.95 Å
   O: 1 to 3 Co at 1.78–1.95 Å, 3 to 5 Li at 1.94–2.18 Å

6) C2/m, 79.0 Å³ per formula unit, energy above the lowest 22.1 kJ/mol
   Li: 6 O at 1.96–2.18 Å
   Co: 6 O at 1.77–1.95 Å
   O: 1 to 3 Co at 1.77–1.95 Å, 3 to 5 Li at 1.96–2.18 Å


Crystal structures of Li3Co2OF5 (±1.7 kcal/mol)

1) C2, 105.2 Å³ per formula unit, relative energy 0.0 kcal/mol; a = 5.869 Å, b = 8.224 Å, c = 9.194 Å, β = 108.6 °
   Li: 4 to 6 F at 1.91–2.19 Å, 0 to 2 O at 2.02–2.11 Å
   Co: 0 to 2 O at 2.01 Å, 4 to 6 F at 1.98–2.13 Å
   O: 3 Co at 2.01 Å, 3 Li at 2.02–2.11 Å
   F: 3 Li at 1.91–2.19 Å, 1 to 2 Co at 1.98–2.13 Å
2) F222, 105.2 Å³ per formula unit, relative energy 0.0 kcal/mol; a = 5.869 Å, b = 8.224 Å, c = 17.433 Å
   Li: 4 to 6 F at 1.91–2.19 Å, 0 to 2 O at 2.02–2.11 Å
   Co: 0 to 2 O at 2.01 Å, 4 to 6 F at 1.98–2.12 Å
   O: 3 Co at 2.01 Å, 3 Li at 2.02–2.11 Å
   F: 3 Li at 1.91–2.19 Å, 1 to 2 Co at 1.98–2.12 Å


Crystal structures of Li3Co2Si2O8 (±2 kcal/mol)

A) Pc, 166.2 Å³ per formula unit, energy above the lowest 0.0 kcal/mol; a = 6.397 Å, b = 5.006 Å, c = 10.382 Å, β = 90.2 °
   Li: 4 O at 1.86–2.12 Å
   Co: 4 O at 1.82–2.02 Å
   Si: 4 O at 1.59–1.67 Å
   O: 1 Si at 1.59–1.67 Å, 1 to 2 Li at 1.86–2.12 Å, 1 Co at 1.82–2.02 Å

B) Pc, 169.0 Å³ per formula unit, energy above the lowest 15.2 kcal/mol; a = 6.463 Å, b = 4.982 Å, c = 10.500 Å, β = 91.3 °
   Li: 4 O at 1.85–2.35 Å
   Co: 4 O at 1.79–2.02 Å
   Si: 4 O at 1.56–1.69 Å
   O: 1 Si at 1.56–1.69 Å, 0 to 3 Li at 1.85–2.35 Å, 0 to 2 Co at 1.79–2.02 Å

C) C2, 169.5 Å³ per formula unit, energy above the lowest 5.6 kcal/mol; a = 7.357 Å, b = 7.431 Å, c = 6.201 Å, β = 91.5 °
   Li: 4 O at 1.87–2.05 Å
   Co: 4 O at 1.81–1.98 Å
   Si: 4 O at 1.60–1.66 Å
   O: 1 Si at 1.60–1.66 Å, 1 to 2 Li at 1.87–2.05 Å, 1 Co at 1.81–1.98 Å